# Crystal structures (calculated, ±0.05 eV/atom)

### Cu2H6C3N6Br2
Space group P2_1/m (No. 11), 38 atoms in the conventional cell
Cell: a = 3.782 Å, b = 16.453 Å, c = 7.384 Å, β = 99.65 °
Cu ×4 at 0.7949 0.5718 0.4777; neighbours 1 N at 2.00 Å, 3 Br at 2.51–2.54 Å
H ×4 at 0.6001 0.6970 0.6399; neighbours 1 N at 1.01 Å
H ×4 at 0.9695 0.5583 0.1601; neighbours 1 N at 1.01 Å
H ×4 at 0.1174 0.6138 0.9859; neighbours 1 N at 1.01 Å
C ×2 at 0.7780 0.7500 0.4231; neighbours 3 N at 1.33 Å
C ×4 at 0.9585 0.6816 0.1859; neighbours 3 N at 1.33–1.36 Å
Br ×4 at 0.6275 0.0549 0.2942; neighbours 3 Cu at 2.51–2.54 Å
N ×4 at 0.8350 0.6776 0.3479; neighbours 2 C at 1.35 Å, 1 Cu at 2.00 Å
N ×4 at 0.0214 0.6121 0.1050; neighbours 2 H at 1.01 Å, 1 C at 1.33 Å
N ×2 at 0.6607 0.7500 0.5836; neighbours 2 H at 1.01 Å, 1 C at 1.33 Å
N ×2 at 0.0252 0.7500 0.1011; neighbours 2 C at 1.33 Å
Volume 226.5 Å³ per formula unit, formation energy -0.217 eV/atom

---

### CuH12C3N6S3Br
Space group P4_32_12 (No. 96), 208 atoms in the conventional cell
Cell: a = 13.473 Å, c = 13.621 Å
Cu ×8 at 0.5268 0.8565 0.3336; neighbours 4 S at 2.29–2.39 Å
H ×8 at 0.7513 0.9184 0.5380; neighbours 1 N at 1.02 Å
H ×8 at 0.6826 0.8448 0.4546; neighbours 1 N at 1.01 Å
H ×8 at 0.6704 0.0139 0.6502; neighbours 1 N at 1.01 Å
H ×8 at 0.5407 0.0149 0.6537; neighbours 1 N at 1.01 Å
H ×8 at 0.3627 0.7317 0.0103; neighbours 1 N at 1.01 Å
H ×8 at 0.2773 0.7884 0.0880; neighbours 1 N at 1.01 Å
H ×8 at 0.5205 0.7003 0.0627; neighbours 1 N at 1.02 Å
H ×8 at 0.5553 0.7311 0.1830; neighbours 1 N at 1.01 Å
H ×8 at 0.4737 0.5436 0.3726; neighbours 1 N at 1.01 Å
H ×8 at 0.4584 0.6678 0.3354; neighbours 1 N at 1.01 Å
H ×8 at 0.6264 0.4836 0.4060; neighbours 1 N at 1.02 Å
H ×8 at 0.7309 0.5596 0.3971; neighbours 1 N at 1.01 Å
C ×8 at 0.6014 0.9284 0.5478; neighbours 2 N at 1.32 Å, 1 S at 1.73 Å
C ×8 at 0.4132 0.7643 0.1480; neighbours 2 N at 1.33 Å, 1 S at 1.72 Å
C ×8 at 0.6000 0.6252 0.3618; neighbours 2 N at 1.32 Å, 1 S at 1.73 Å
S ×8 at 0.4885 0.8886 0.5010; neighbours 1 C at 1.73 Å, 2 Cu at 2.38–2.39 Å
S ×8 at 0.3806 0.8128 0.2603; neighbours 1 C at 1.72 Å, 1 Cu at 2.29 Å
S ×8 at 0.6535 0.7362 0.3272; neighbours 1 C at 1.73 Å, 1 Cu at 2.36 Å
Br ×8 at 0.0006 0.8567 0.3543
N ×8 at 0.6854 0.8964 0.5086; neighbours 2 H at 1.01 Å, 1 C at 1.32 Å
N ×8 at 0.6044 0.9899 0.6232; neighbours 2 H at 1.01 Å, 1 C at 1.32 Å
N ×8 at 0.3459 0.7613 0.0765; neighbours 2 H at 1.01 Å, 1 C at 1.33 Å
N ×8 at 0.5028 0.7283 0.1298; neighbours 2 H at 1.01 Å, 1 C at 1.33 Å
N ×8 at 0.5027 0.6115 0.3579; neighbours 2 H at 1.01 Å, 1 C at 1.32 Å
N ×8 at 0.6570 0.5510 0.3919; neighbours 2 H at 1.01 Å, 1 C at 1.32 Å
Volume 309.1 Å³ per formula unit, formation energy -0.241 eV/atom

---

### Dy5C2Br9
Space group P2_1/c (No. 14), 64 atoms in the conventional cell
Cell: a = 9.674 Å, b = 16.249 Å, c = 13.175 Å, β = 120.85 °
Dy ×4 at 0.3362 0.5466 0.4607; neighbours 4 C at 2.55–2.61 Å, 4 Br at 2.85–3.28 Å
Dy ×4 at 0.1336 0.4429 0.1864; neighbours 2 C at 2.47–2.50 Å, 5 Br at 2.71–2.98 Å
Dy ×4 at 0.2777 0.1858 0.9464; neighbours 1 C at 2.19 Å, 5 Br at 2.73–2.95 Å
Dy ×4 at 0.5004 0.5565 0.2370; neighbours 1 C at 2.20 Å, 5 Br at 2.74–2.94 Å
Dy ×4 at 0.5093 0.8368 0.2229; neighbours 2 C at 2.46–2.50 Å, 5 Br at 2.71–3.06 Å
C ×4 at 0.4256 0.0294 0.8288; neighbours 1 C at 1.44 Å, 5 Dy at 2.20–2.61 Å
C ×4 at 0.6285 0.9105 0.1190; neighbours 1 C at 1.44 Å, 5 Dy at 2.19–2.60 Å
Br ×4 at 0.1869 0.0642 0.0560; neighbours 3 Dy at 2.84–2.96 Å
Br ×4 at 0.3957 0.1913 0.3570; neighbours 3 Dy at 2.84–2.94 Å
Br ×4 at 0.9814 0.1812 0.7449; neighbours 2 Dy at 2.73–2.83 Å
Br ×4 at 0.4048 0.9304 0.3519; neighbours 2 Dy at 2.74–2.83 Å
Br ×4 at 0.7905 0.3213 0.4685; neighbours 2 Dy at 2.71–2.86 Å
Br ×4 at 0.8097 0.8164 0.4404; neighbours 3 Dy at 2.87–2.95 Å
Br ×4 at 0.5866 0.1973 0.1687; neighbours 4 Dy at 2.93–3.28 Å
Br ×4 at 0.9784 0.0682 0.2399; neighbours 2 Dy at 2.71–2.85 Å
Br ×4 at 0.8165 0.0585 0.4609; neighbours 3 Dy at 2.83–2.98 Å
Volume 444.5 Å³ per formula unit, formation energy -1.798 eV/atom